Relaxed crystal structures (computed, machine-learned potential, ±0.05 eV/atom)

### BaCeInSbO6
Space group F-43m (No. 216), 40 atoms in the conventional cell
Cell: a = 8.416 Å
Ba ×4 at 0.0000 0.0000 0.0000; neighbours 12 O at 2.98 Å
Ce ×4 at 0.2500 0.2500 0.7500; neighbours 6 O at 2.22 Å
In ×4 at 0.0000 0.0000 0.5000
Sb ×4 at 0.7500 0.7500 0.2500; neighbours 6 O at 1.99 Å
O ×24 at 0.5138 0.7500 0.2500; neighbours 1 Sb at 1.99 Å, 1 Ce at 2.22 Å, 2 Ba at 2.98 Å
Volume 149.0 Å³ per formula unit, formation energy -2.480 eV/atom

---

### Dy2In3Sn3
Space group Pmmm (No. 47), 8 atoms in the conventional cell
Cell: a = 4.583 Å, b = 4.715 Å, c = 8.965 Å
Dy ×2 at 0.0000 0.0000 0.7467; neighbours 6 Sn at 3.18–3.23 Å, 6 In at 3.27 Å, 6 Dy at 4.42–4.71 Å
In ×2 at 0.5000 0.5000 0.7535; neighbours 2 In at 3.18 Å, 6 Sn at 3.23–3.27 Å, 4 Dy at 3.29 Å
In ×1 at 0.0000 0.5000 0.0000; neighbours 4 In at 3.18 Å, 4 Dy at 3.27 Å, 4 Sn at 3.29 Å
Sn ×1 at 0.0000 0.5000 0.5000; neighbours 4 In at 3.23 Å, 4 Dy at 3.23 Å, 4 Sn at 3.29 Å
Sn ×1 at 0.5000 0.0000 0.0000; neighbours 4 Dy at 3.23 Å, 8 In at 3.23–3.29 Å
Sn ×1 at 0.5000 0.0000 0.5000; neighbours 4 Dy at 3.18 Å, 4 In at 3.27 Å, 4 Sn at 3.29 Å
Volume 193.7 Å³ per formula unit, formation energy -0.551 eV/atom